## Relaxed crystal structures (computed, from a machine-learned potential, ±1.2 kcal/mol per atom)

SmSI
Space group R-3m (No. 166), 18 atoms in the conventional cell
Cell: a = 4.537 Å, c = 32.420 Å
Sm ×6 at 0.0000 0.0000 0.3883
S ×6 at 0.6667 0.3333 0.6350
I ×6 at 0.6667 0.3333 0.4490
Volume 96.3 Å³ per formula unit, formation energy -142 kcal/mol

Na2Ti2O5
Space group P2_1/c (No. 14), 36 atoms in the conventional cell
Cell: a = 8.839 Å, b = 5.426 Å, c = 12.277 Å, β = 105.41 °
Na ×4 at 0.8417 0.1788 0.5292
Na ×4 at 0.6144 0.7659 0.5577
Ti ×4 at 0.6001 0.2900 0.7308
Ti ×4 at 0.9803 0.1590 0.8227
O ×4 at 0.8777 0.7558 0.5606
O ×4 at 0.6095 0.1944 0.5976
O ×4 at 0.0023 0.8231 0.8046
O ×4 at 0.5522 0.6232 0.7203
O ×4 at 0.2161 0.7384 0.6591
Volume 141.9 Å³ per formula unit, formation energy -581 kcal/mol

SrZr4P6O24
Space group R-3 (No. 148), 105 atoms in the conventional cell
Cell: a = 8.672 Å, c = 23.365 Å
Sr ×3 at 0.3333 0.6667 0.1667
Zr ×6 at 0.0000 0.0000 0.1446
Zr ×6 at 0.3333 0.6667 0.3162
P ×18 at 0.7089 0.9918 0.2477
O ×18 at 0.4455 0.2734 0.2359
O ×18 at 0.6690 0.5287 0.0302
O ×18 at 0.0679 0.8481 0.1979
O ×18 at 0.5110 0.8506 0.2546
Volume 507.3 Å³ per formula unit, formation energy -2524 kcal/mol

CaFe2HP2O9
Space group Pbam (No. 55), 60 atoms in the conventional cell
Cell: a = 9.459 Å, b = 10.788 Å, c = 6.371 Å
Ca ×4 at 0.9214 0.2641 0.0000
Fe ×4 at 0.5000 0.5000 0.2647
Fe ×4 at 0.8411 0.4447 0.5000
P ×4 at 0.5895 0.2556 0.5000
P ×4 at 0.7053 0.0226 0.0000
H ×4 at 0.8259 0.1174 0.5000
O ×8 at 0.5247 0.3150 0.3033
O ×4 at 0.7504 0.2727 0.5000
O ×4 at 0.5506 0.1157 0.5000
O ×4 at 0.8701 0.0328 0.0000
O ×8 at 0.8422 0.4422 0.1877
O ×4 at 0.6513 0.1534 0.0000
O ×4 at 0.8419 0.0277 0.5000
Volume 162.5 Å³ per formula unit, formation energy -831 kcal/mol

Mn3SnP4O16
Space group Pm (No. 6), 24 atoms in the conventional cell
Cell: a = 4.836 Å, b = 5.894 Å, c = 9.791 Å, β = 90.59 °
Mn ×1 at 0.0806 0.5000 0.2832
Mn ×1 at 0.4370 0.5000 0.7790
Mn ×1 at 0.5890 0.0000 0.2206
Sn ×1 at 0.9384 0.0000 0.7194
P ×1 at 0.1161 0.0000 0.4016
P ×1 at 0.3733 0.0000 0.9114
P ×1 at 0.6082 0.5000 0.1019
P ×1 at 0.8999 0.5000 0.5828
O ×1 at 0.1779 0.0000 0.5560
O ×2 at 0.2571 0.7960 0.3336
O ×1 at 0.2040 0.5000 0.6075
O ×1 at 0.2963 0.5000 0.1280
O ×2 at 0.2152 0.8014 0.8396
O ×1 at 0.3487 0.0000 0.0646
O ×1 at 0.6603 0.5000 0.9517
O ×2 at 0.7529 0.2959 0.1742
O ×1 at 0.6779 0.0000 0.8746
O ×1 at 0.8027 0.0000 0.3810
O ×2 at 0.7537 0.2941 0.6553
O ×1 at 0.8321 0.5000 0.4312
Volume 279.1 Å³ per formula unit, formation energy -1297 kcal/mol

HgH4C2N4Cl2
Space group P1 (No. 1), 13 atoms in the conventional cell
Cell: a = 3.878 Å, b = 6.807 Å, c = 6.836 Å, α = 78.56 °, β = 82.25 °, γ = 85.03 °
Hg ×1 at 0.0682 0.0313 0.9760
H ×1 at 0.7986 0.6028 0.1919
H ×1 at 0.9590 0.3942 0.3535
H ×1 at 0.2535 0.6617 0.6762
H ×1 at 0.1883 0.4279 0.6253
C ×1 at 0.0421 0.9899 0.4684
C ×1 at 0.0235 0.6642 0.4227
N ×1 at 0.9715 0.8632 0.3599
N ×1 at 0.0951 0.1189 0.5493
N ×1 at 0.9305 0.5447 0.3096
N ×1 at 0.1631 0.5793 0.5889
Cl ×1 at 0.6310 0.2837 0.0124
Cl ×1 at 0.5091 0.7860 0.9111
Volume 174.9 Å³ per formula unit, formation energy -64 kcal/mol


## Relaxed crystal structure (±0.03 eV/atom)

### KNaV4O12
Space group Cm (No. 8), 36 atoms in the conventional cell
Cell: a = 9.945 Å, b = 7.186 Å, c = 7.029 Å, β = 91.53 °
K ×2 at 0.0277 0.0000 0.4993; neighbours 12 O at 2.67–3.37 Å
Na ×2 at 0.5558 0.0000 0.9951; neighbours 8 O at 2.39–2.67 Å
V ×4 at 0.2932 0.7632 0.7458; neighbours 5 O at 1.61–1.95 Å
V ×4 at 0.2919 0.7646 0.2365; neighbours 5 O at 1.61–1.95 Å
O ×4 at 0.4546 0.7731 0.7659; neighbours 1 V at 1.61 Å, 1 Na at 2.49 Å, 1 K at 2.82 Å
O ×4 at 0.4527 0.7822 0.2273; neighbours 1 V at 1.61 Å, 1 Na at 2.50 Å, 1 K at 2.87 Å
O ×2 at 0.7455 0.0000 0.7549; neighbours 2 V at 1.95 Å, 1 Na at 2.57 Å, 1 K at 3.37 Å
O ×2 at 0.7529 0.0000 0.2598; neighbours 2 V at 1.95 Å, 1 Na at 2.67 Å, 1 K at 3.17 Å
O ×2 at 0.2307 0.0000 0.2590; neighbours 2 V at 1.81 Å, 1 K at 2.67 Å
O ×2 at 0.2340 0.0000 0.7660; neighbours 2 V at 1.81 Å, 1 K at 2.74 Å
O ×4 at 0.7526 0.2362 0.5043; neighbours 2 V at 1.75–1.94 Å, 2 K at 2.93–3.22 Å
O ×4 at 0.7319 0.2273 0.0035; neighbours 2 V at 1.75–1.94 Å, 1 Na at 2.39 Å
Volume 251.1 Å³ per formula unit, formation energy -2.088 eV/atom